Relaxed crystal structure (computed, machine-learned potential, ±5 kJ/mol per atom)

### Li3PrSb2
Space group P-3m1 (No. 164), 6 atoms in the conventional cell
Cell: a = 4.553 Å, c = 7.284 Å
Li ×2 at 0.6667 0.3333 0.8541; neighbours 4 Sb at 2.73–2.85 Å, 3 Li at 2.84 Å, 3 Pr at 3.68 Å
Li ×1 at 0.0000 0.0000 0.0000; neighbours 6 Li at 2.84 Å, 6 Sb at 3.18 Å, 2 Pr at 3.64 Å
Pr ×1 at 0.0000 0.0000 0.5000; neighbours 6 Sb at 3.22 Å, 8 Li at 3.64–3.68 Å, 6 Pr at 4.55 Å
Sb ×2 at 0.6667 0.3333 0.2452; neighbours 7 Li at 2.73–3.18 Å, 3 Pr at 3.22 Å
Volume 130.8 Å³ per formula unit, formation energy -570 kJ/mol

* * *

Relaxed crystal structures (±0.03 eV/atom)

### CaPrSb2O6
Space group P1 (No. 1), 20 atoms in the conventional cell
Cell: a = 5.778 Å, b = 6.523 Å, c = 7.996 Å, α = 97.91 °, β = 94.73 °, γ = 92.70 °
Ca ×1 at 0.2175 0.5054 0.0686; neighbours 5 O at 2.24–2.46 Å
Ca ×1 at 0.7323 0.9066 0.4911; neighbours 6 O at 2.27–2.57 Å
Pr ×1 at 0.6896 0.9434 0.0045; neighbours 7 O at 2.27–2.57 Å
Pr ×1 at 0.2767 0.5379 0.5541; neighbours 6 O at 2.17–2.94 Å
Sb ×1 at 0.2155 0.0404 0.7484; neighbours 6 O at 1.91–2.11 Å
Sb ×1 at 0.2217 0.9931 0.2695; neighbours 3 O at 1.94–2.08 Å
Sb ×1 at 0.7311 0.4132 0.2667; neighbours 3 O at 1.92–2.04 Å
Sb ×1 at 0.7454 0.3894 0.7837; neighbours 3 O at 1.95–2.03 Å
O ×1 at 0.1622 0.8967 0.5005; neighbours 2 Sb at 2.07–2.08 Å, 1 Ca at 2.48 Å, 1 Pr at 2.54 Å
O ×1 at 0.9127 0.9168 0.7657; neighbours 1 Sb at 1.91 Å, 1 Ca at 2.34 Å, 1 Pr at 2.38 Å
O ×1 at 0.9984 0.7994 0.1276; neighbours 1 Sb at 1.94 Å, 1 Pr at 2.27 Å, 1 Ca at 2.36 Å
O ×1 at 0.4564 0.7898 0.2230; neighbours 1 Sb at 1.96 Å, 2 Ca at 2.39–2.57 Å, 1 Pr at 2.57 Å
O ×1 at 0.3798 0.7891 0.7874; neighbours 1 Sb at 1.98 Å, 2 Pr at 2.32–2.46 Å
O ×1 at 0.6699 0.5409 0.5047; neighbours 1 Sb at 2.04 Å, 1 Pr at 2.34 Å, 1 Ca at 2.41 Å
O ×1 at 0.8620 0.2801 0.9876; neighbours 1 Sb at 1.95 Å, 1 Pr at 2.39 Å, 1 Ca at 2.46 Å
O ×1 at 0.0466 0.3040 0.6880; neighbours 2 Sb at 2.03–2.11 Å, 1 Pr at 2.39 Å
O ×1 at 0.0648 0.4734 0.3132; neighbours 1 Sb at 1.94 Å, 1 Pr at 2.17 Å, 1 Ca at 2.24 Å
O ×1 at 0.5081 0.1749 0.6530; neighbours 2 Sb at 2.03–2.11 Å, 1 Ca at 2.51 Å, 1 Pr at 2.94 Å
O ×1 at 0.7601 0.1281 0.2969; neighbours 1 Sb at 1.92 Å, 1 Ca at 2.27 Å, 1 Pr at 2.47 Å
O ×1 at 0.3490 0.1772 0.9658; neighbours 1 Sb at 1.92 Å, 1 Ca at 2.37 Å, 1 Pr at 2.57 Å
Volume 148.5 Å³ per formula unit, formation energy -2.400 eV/atom

### Ca3Pr2Sb3O14
Space group P-1 (No. 2), 22 atoms in the conventional cell
Cell: a = 7.353 Å, b = 7.397 Å, c = 7.397 Å, α = 60.24 °, β = 60.35 °, γ = 60.77 °
Ca ×1 at 0.0000 0.0000 0.0000; neighbours 6 O at 2.28–2.31 Å
Ca ×1 at 0.5000 0.5000 0.5000; neighbours 8 O at 2.24–2.58 Å
Ca ×1 at 0.0000 0.5000 0.5000; neighbours 8 O at 2.37–2.81 Å
Pr ×1 at 0.5000 0.5000 0.0000; neighbours 8 O at 2.12–2.85 Å
Pr ×1 at 0.5000 0.0000 0.5000; neighbours 8 O at 2.35–2.76 Å
Sb ×1 at 0.5000 0.0000 0.0000; neighbours 6 O at 1.95–1.98 Å
Sb ×1 at 0.0000 0.5000 0.0000; neighbours 6 O at 1.94–1.99 Å
Sb ×1 at 0.0000 0.0000 0.5000; neighbours 6 O at 1.94–2.00 Å
O ×2 at 0.0902 0.6861 0.6860; neighbours 2 Sb at 1.98 Å, 2 Ca at 2.57–2.81 Å
O ×2 at 0.3918 0.3856 0.3505; neighbours 2 Pr at 2.12–2.35 Å, 2 Ca at 2.24–2.37 Å
O ×2 at 0.3120 0.3093 0.9080; neighbours 2 Sb at 1.98 Å, 1 Ca at 2.56 Å, 1 Pr at 2.85 Å
O ×2 at 0.6819 0.0870 0.6847; neighbours 2 Sb at 1.98–2.00 Å, 1 Ca at 2.58 Å, 1 Pr at 2.76 Å
O ×2 at 0.1099 0.6239 0.0887; neighbours 1 Sb at 1.94 Å, 2 Ca at 2.31–2.50 Å, 1 Pr at 2.38 Å
O ×2 at 0.9011 0.9039 0.3725; neighbours 1 Sb at 1.94 Å, 2 Ca at 2.28–2.47 Å, 1 Pr at 2.44 Å
O ×2 at 0.3746 0.8925 0.9090; neighbours 1 Sb at 1.95 Å, 1 Ca at 2.29 Å, 2 Pr at 2.41–2.49 Å
Volume 287.4 Å³ per formula unit, formation energy -2.731 eV/atom

### SrCaPrSbO6
Space group P-1 (No. 2), 20 atoms in the conventional cell
Cell: a = 5.749 Å, b = 5.935 Å, c = 8.260 Å, α = 89.99 °, β = 89.63 °, γ = 89.90 °
Sr ×2 at 0.4894 0.4511 0.2521; neighbours 8 O at 2.49–2.97 Å
Ca ×2 at 0.0150 0.9529 0.2486; neighbours 8 O at 2.35–3.00 Å
Pr ×1 at 0.0000 0.5000 0.0000; neighbours 6 O at 2.33 Å
Pr ×1 at 0.5000 0.0000 0.5000; neighbours 6 O at 2.29–2.36 Å
Sb ×1 at 0.5000 0.0000 0.0000; neighbours 6 O at 1.98–2.00 Å
Sb ×1 at 0.0000 0.5000 0.5000; neighbours 6 O at 1.98–2.01 Å
O ×2 at 0.7777 0.8172 0.9411; neighbours 1 Sb at 1.99 Å, 1 Pr at 2.33 Å, 2 Ca at 2.39–3.00 Å, 1 Sr at 2.74 Å
O ×2 at 0.7171 0.3191 0.5397; neighbours 1 Sb at 1.98 Å, 1 Pr at 2.29 Å, 2 Sr at 2.49–2.83 Å, 1 Ca at 2.84 Å
O ×2 at 0.6796 0.2741 0.9425; neighbours 1 Sb at 1.98 Å, 1 Pr at 2.33 Å, 2 Sr at 2.49–2.97 Å, 1 Ca at 2.71 Å
O ×2 at 0.8282 0.7807 0.5648; neighbours 1 Sb at 2.01 Å, 1 Pr at 2.35 Å, 2 Ca at 2.39–3.00 Å, 1 Sr at 2.74 Å
O ×2 at 0.6153 0.0314 0.2267; neighbours 1 Sb at 2.00 Å, 1 Ca at 2.35 Å, 1 Pr at 2.36 Å, 1 Sr at 2.60 Å
O ×2 at 0.9088 0.5588 0.2722; neighbours 1 Sb at 1.99 Å, 1 Pr at 2.33 Å, 1 Ca at 2.43 Å, 1 Sr at 2.50 Å
Volume 140.9 Å³ per formula unit, formation energy -2.940 eV/atom

### SrCaPrSbO6
Space group F-43m (No. 216), 40 atoms in the conventional cell
Cell: a = 8.418 Å
Sr ×4 at 0.2500 0.2500 0.7500; neighbours 12 O at 2.98 Å
Ca ×4 at 0.2500 0.2500 0.2500; neighbours 12 O at 2.98 Å
Pr ×4 at 0.5000 0.0000 0.5000; neighbours 6 O at 2.25 Å
Sb ×4 at 0.5000 0.0000 0.0000; neighbours 6 O at 1.95 Å
O ×24 at 0.2322 0.5000 0.0000; neighbours 1 Sb at 1.95 Å, 1 Pr at 2.25 Å, 2 Sr at 2.98 Å, 2 Ca at 2.98 Å
Volume 149.1 Å³ per formula unit, formation energy -2.779 eV/atom
Same arrangement of atoms: SrEuTiSnO6, NdEuZrVO6, KNdZrNbO6, KLaHfSnO6

* * *

Crystal structures of BaSrPrSbO6 (±6 kJ/mol)

1) P222, 151.4 Å³ per formula unit, energy above the lowest 4.2 kJ/mol; a = 8.433 Å, b = 8.472 Å, c = 8.476 Å
   Ba: 12 O at 2.72–3.43 Å
   Sr: 8 to 12 O at 2.56–3.38 Å
   Pr: 6 O at 2.29–2.33 Å
   Sb: 6 O at 1.98 Å
   O: 1 Sb at 1.98 Å, 1 Pr at 2.29–2.33 Å, 1 to 3 Ba at 2.72–3.43 Å, 1 to 3 Sr at 2.56–3.38 Å

2) P-1, 151.0 Å³ per formula unit, energy above the lowest 0.0 kJ/mol; a = 5.979 Å, b = 5.980 Å, c = 8.447 Å, α = 89.6 °, β = 89.6 °, γ = 89.8 °
   Ba: 12 O at 2.70–3.57 Å
   Sr: 8 O at 2.57–3.13 Å
   Pr: 6 O at 2.30–2.34 Å
   Sb: 6 O at 1.98–2.00 Å
   O: 1 Sb at 1.98–2.00 Å, 1 Pr at 2.30–2.34 Å, 1 to 2 Sr at 2.57–3.13 Å, 2 Ba at 2.70–3.57 Å

3) F-43m, 153.6 Å³ per formula unit, energy above the lowest 33.6 kJ/mol; a = 8.501 Å
   Ba: 12 O at 3.01 Å
   Sr: 12 O at 3.01 Å
   Pr: 6 O at 2.28 Å
   Sb: 6 O at 1.97 Å
   O: 1 Sb at 1.97 Å, 1 Pr at 2.28 Å, 2 Sr at 3.01 Å, 2 Ba at 3.01 Å

* * *

Crystal structures of Ba2PrSbO6

1) R-3, 155.6 Å³ per formula unit, relative energy 0.0 kJ/mol
   Ba: 12 O at 2.79–3.28 Å
   Pr: 6 O at 2.31 Å
   Sb: 6 O at 1.99 Å
   O: 1 Sb at 1.99 Å, 1 Pr at 2.31 Å, 4 Ba at 2.79–3.28 Å
2) Fm-3m, 156.3 Å³ per formula unit, relative energy 4.4 kJ/mol
   Ba: 12 O at 3.03 Å
   Pr: 6 O at 2.30 Å
   Sb: 6 O at 1.98 Å
   O: 1 Sb at 1.98 Å, 1 Pr at 2.30 Å, 4 Ba at 3.03 Å
3) Pn-3, 156.1 Å³ per formula unit, relative energy 3.9 kJ/mol
   Ba: 12 O at 3.03 Å
   Ba: 12 O at 2.88–3.17 Å
   Pr: 6 O at 2.30 Å
   Sb: 6 O at 1.98 Å
   O: 1 Sb at 1.98 Å, 1 Pr at 2.30 Å, 4 Ba at 2.88–3.17 Å

* * *

Crystal structures of BaCaPrSbO6 (±1.5 kcal/mol)

A) F-43m, 152.1 Å³ per formula unit, energy above the lowest 21.3 kcal/mol
   Ba: 12 O at 3.00 Å
   Ca: 12 O at 3.00 Å
   Pr: 6 O at 2.27 Å
   Sb: 6 O at 1.96 Å
   O: 1 Sb at 1.96 Å, 1 Pr at 2.27 Å, 2 Ca at 3.00 Å, 2 Ba at 3.00 Å

B) F-43m, 141.1 Å³ per formula unit, energy above the lowest 23.1 kcal/mol
   Ba: 12 O at 2.92 Å
   Ca: 6 O at 2.18 Å
   Pr: 12 O at 2.92 Å
   Sb: 6 O at 1.95 Å
   O: 1 Sb at 1.95 Å, 1 Ca at 2.18 Å, 2 Ba at 2.92 Å, 2 Pr at 2.92 Å

C) P222, 147.1 Å³ per formula unit, energy above the lowest 0.0 kcal/mol
   Ba: 12 O at 2.64–3.55 Å
   Ca: 4 to 8 O at 2.38–3.13 Å
   Pr: 6 O at 2.28–2.35 Å
   Sb: 6 O at 1.97–2.00 Å
   O: 1 Sb at 1.97–2.00 Å, 1 Pr at 2.28–2.35 Å, 1 to 3 Ba at 2.64–3.55 Å, 1 to 2 Ca at 2.38–3.13 Å

* * *

Relaxed crystal structures (±0.05 eV per atom)

### Pr5Sb3
Space group P6_3/mcm (No. 193), 16 atoms in the conventional cell
Cell: a = 9.272 Å, c = 6.421 Å
Pr ×4 at 0.6667 0.3333 0.0000
Pr ×6 at 0.7491 0.7491 0.7500
Sb ×6 at 0.3865 0.3865 0.7500
Volume 239.0 Å³ per formula unit, formation energy -9.30 eV per formula unit

### PrSbSe
Space group P4/nmm (No. 129), 6 atoms in the conventional cell, origin choice 2
Cell: a = 4.179 Å, c = 8.996 Å
Pr ×2 at 0.2500 0.2500 0.2955
Sb ×2 at 0.2500 0.7500 0.0000
Se ×2 at 0.2500 0.2500 0.6294
Volume 78.5 Å³ per formula unit, formation energy -4.99 eV per formula unit

### PrSbTe
Space group P4/nmm (No. 129), 6 atoms in the conventional cell, origin choice 2
Cell: a = 4.309 Å, c = 9.388 Å
Pr ×2 at 0.2500 0.2500 0.7247
Sb ×2 at 0.2500 0.7500 0.0000
Te ×2 at 0.2500 0.2500 0.3741
Volume 87.1 Å³ per formula unit, formation energy -4.27 eV per formula unit

* * *

Mixtures of solids and their lowest-energy products at 0 K

Pr2Se3 + Ni: no products of lower energy found
GeBr4 + TcBr4: no products of lower energy found
Pr2O3 + Ti: no products of lower energy found

* * *

Pr selenides (±0.7 kcal/mol per atom of the compound)

compound,Se per Pr,formation energy per Pr (kcal/mol),formation energy per Se (kcal/mol)
PrSe,1.00,-100,-100
Pr3Se4,1.33,-119,-90
Pr2Se3,1.50,-128,-85
PrSe2,2.00,-133,-67

3 PrSe + Se → Pr3Se4: -60 ± 6 kcal/mol, or -60 per Se
2 Pr3Se4 + Se → 3 Pr2Se3: -49 ± 13 kcal/mol, or -49 per Se